Polymorphs of TiTa2Re (calculated, machine-learned potential, ±0.6 kcal/mol)

a) P4/mmm, 66.0 Å³ per formula unit, energy above the lowest 1.7 kcal/mol
   Ta: 4 Re at 2.78 Å, 4 Ti at 2.78 Å, 6 Ta at 3.18–3.22 Å
   Ti: 8 Ta at 2.78 Å, 2 Ti at 3.18 Å, 4 Re at 3.22 Å
   Re: 8 Ta at 2.78 Å, 2 Re at 3.18 Å, 4 Ti at 3.22 Å
b) Fm-3m, 66.0 Å³ per formula unit, energy above the lowest 0.0 kcal/mol
   Ta: 4 Ti at 2.78 Å, 4 Re at 2.78 Å, 6 Ta at 3.21 Å
   Ti: 8 Ta at 2.78 Å, 6 Re at 3.21 Å
   Re: 8 Ta at 2.78 Å, 6 Ti at 3.21 Å

* * *

Polymorphs of TiTa2W (±3 kJ/mol)

a) Fm-3m, 68.1 Å³ per formula unit, energy above the lowest 0.0 kJ/mol; a = 6.483 Å
   Ta (0.750, 0.750, 0.250): 4 W at 2.81 Å, 4 Ti at 2.81 Å, 6 Ta at 3.24 Å
   Ti (0.500, 0.000, 0.000): 8 Ta at 2.81 Å, 6 W at 3.24 Å
   W (0.000, 0.500, 0.500): 8 Ta at 2.81 Å, 6 Ti at 3.24 Å
b) P4/mmm, 68.1 Å³ per formula unit, energy above the lowest 3.7 kJ/mol; a = 4.593 Å, c = 3.226 Å
   Ta (0.000, 0.500, 0.000): 4 Ti at 2.81 Å, 4 W at 2.81 Å, 6 Ta at 3.23–3.25 Å
   Ti (0.500, 0.500, 0.500): 8 Ta at 2.81 Å, 2 Ti at 3.23 Å, 4 W at 3.25 Å
   W (0.000, 0.000, 0.500): 8 Ta at 2.81 Å, 2 W at 3.23 Å, 4 Ti at 3.25 Å

* * *

Polymorphs of TiTc2Ga (±7 meV/atom)

a) Fm-3m, 57.7 Å³ per formula unit, relative energy 89 meV/atom; a = 6.133 Å
   Ti (0.000, 0.500, 0.000): 8 Tc at 2.66 Å, 6 Ga at 3.07 Å
   Ga (0.000, 0.000, 0.000): 8 Tc at 2.66 Å, 6 Ti at 3.07 Å
   Tc (0.250, 0.250, 0.750): 4 Ga at 2.66 Å, 4 Ti at 2.66 Å, 6 Tc at 3.07 Å
b) Imm2, 57.9 Å³ per formula unit, relative energy 0 meV/atom; a = 3.129 Å, b = 4.179 Å, c = 8.853 Å
   Ti (0.500, 0.000, 0.490): 8 Tc at 2.62–3.09 Å, 4 Ga at 2.83–2.94 Å, 2 Ti at 3.13 Å
   Ga (0.500, 0.500, 0.257): 8 Tc at 2.61–3.04 Å, 4 Ti at 2.83–2.94 Å
   Tc (0.000, 0.000, 0.246): 4 Ga at 2.61 Å, 6 Tc at 2.63–3.13 Å, 4 Ti at 2.66–3.09 Å
   Tc (0.000, 0.500, 0.508): 4 Ti at 2.62 Å, 6 Tc at 2.63–3.13 Å, 4 Ga at 2.72–3.04 Å